Mixtures of solids and their lowest-energy products at 0 K (calculated, from a machine-learned potential)

2 Fe2O3 + As2O5 ⟶ Fe4As2O11   -21 ± 7 kcal/mol
SrBr2 + HgBr2: no products of lower energy found